LiMg14GaO16 polymorphs (computed, ±7 meV/atom)

A) Pmmm, 291.6 Å³ per formula unit, energy above the lowest 0 meV/atom; a = 4.173 Å, b = 8.353 Å, c = 8.366 Å
   Li: 6 O at 2.09–2.26 Å
   Mg: 6 O at 2.01–2.17 Å
   Ga: 6 O at 1.92–2.09 Å
   O: 4 to 6 Mg at 2.01–2.17 Å, 0 to 2 Li at 2.09–2.26 Å, 0 to 2 Ga at 1.92–2.09 Å

B) P4/mmm, 291.7 Å³ per formula unit, energy above the lowest 10 meV/atom; a = 8.360 Å, c = 4.173 Å
   Li: 6 O at 2.09–2.18 Å
   Mg: 6 O at 2.00–2.20 Å
   Ga: 6 O at 1.98–2.09 Å
   O: 4 to 6 Mg at 2.00–2.20 Å, 0 to 2 Li at 2.09–2.18 Å, 0 to 2 Ga at 1.98–2.09 Å